Crystal structure (calculated, from a machine-learned potential, ±5 kJ/mol per atom)

### MoCo2B4
Space group Immm (No. 71), 14 atoms in the conventional cell
Cell: a = 3.013 Å, b = 3.070 Å, c = 12.419 Å
Co ×4 at 0.0000 0.5000 0.3144
B ×4 at 0.0000 0.0000 0.4258
B ×4 at 0.5000 0.0000 0.3494
Mo ×2 at 0.5000 0.5000 0.5000
Volume 57.4 Å³ per formula unit, formation energy -248 kJ/mol

* * *

Ba3Mo2N4 polymorphs (±7 meV/atom)

A) C2/c, 166.6 Å³ per formula unit, relative energy 143 meV/atom; a = 11.987 Å, b = 9.747 Å, c = 5.752 Å, β = 97.4 °
   Ba (0.122, 0.880, 0.039): 7 N at 2.75–3.55 Å
   Ba (0.500, 0.109, 0.750): 6 N at 2.76–2.94 Å
   Mo (0.297, 0.869, 0.589): 4 N at 1.94–2.09 Å, 1 Mo at 2.72 Å
   N (0.635, 0.310, 0.539): 2 Mo at 2.01–2.09 Å, 5 Ba at 2.91–3.14 Å
   N (0.317, 0.976, 0.889): 2 Mo at 1.94–2.00 Å, 5 Ba at 2.75–3.55 Å
B) Pnna, 168.2 Å³ per formula unit, relative energy 0 meV/atom; a = 6.190 Å, b = 10.682 Å, c = 10.176 Å
   Ba (0.123, 0.160, 0.420): 6 N at 2.70–3.41 Å
   Ba (0.250, 0.500, 0.400): 6 N at 2.90–3.06 Å
   Mo (0.250, 0.500, 0.738): 4 N at 1.94–1.99 Å, 2 Mo at 2.75 Å
   Mo (0.144, 0.250, 0.750): 4 N at 2.02–2.12 Å, 2 Mo at 2.75 Å
   N (0.340, 0.352, 0.632): 2 Mo at 1.99–2.02 Å, 5 Ba at 2.75–3.41 Å
   N (0.021, 0.416, 0.835): 2 Mo at 1.94–2.12 Å, 4 Ba at 2.70–3.06 Å

* * *

Ba2MgVMoO6 polymorphs (±1.7 kcal/mol)

a) R3m, 170.6 Å³ per formula unit, energy above the lowest 0.0 kcal/mol
   Ba: 9 O at 2.65–3.09 Å
   Ba: 12 O at 2.97–3.57 Å
   Mg: 3 O at 1.86 Å
   V: 3 O at 1.75 Å
   Mo: 6 O at 2.03–2.15 Å
   O: 1 V at 1.75 Å, 1 Mo at 2.15 Å, 4 Ba at 2.97–3.57 Å
   O: 1 Mg at 1.86 Å, 1 Mo at 2.03 Å, 3 Ba at 2.65–3.02 Å
b) Immm, 148.2 Å³ per formula unit, energy above the lowest 7.6 kcal/mol
   Ba: 12 O at 2.75–3.38 Å
   Mg: 4 O at 1.95 Å
   V: 6 O at 1.97–2.33 Å
   Mo: 6 O at 2.07–2.22 Å
   O: 1 Mg at 1.95 Å, 1 V at 1.97 Å, 1 Mo at 2.07 Å, 4 Ba at 2.75–3.38 Å
   O: 1 Mo at 2.22 Å, 1 V at 2.33 Å, 4 Ba at 2.87–2.92 Å
c) R3m, 150.9 Å³ per formula unit, energy above the lowest 28.2 kcal/mol
   Ba: 9 O at 2.45–3.03 Å
   Ba: 12 O at 2.86–3.42 Å
   Mg: 3 O at 1.87 Å
   V: 6 O at 1.95–2.22 Å
   Mo: 6 O at 2.02–2.33 Å
   O: 1 V at 1.95 Å, 1 Mo at 2.02 Å, 4 Ba at 2.87–3.42 Å
   O: 1 Mg at 1.87 Å, 1 V at 2.22 Å, 1 Mo at 2.33 Å, 3 Ba at 2.45–2.86 Å

* * *

Ba2MgFeMoO6 polymorphs (±7 meV/atom)

A) P1, 180.9 Å³ per formula unit, relative energy 139 meV/atom; a = 6.008 Å, b = 6.037 Å, c = 6.218 Å, α = 66.5 °, β = 78.1 °, γ = 61.0 °
   Ba: 8 to 9 O at 2.65–3.59 Å
   Mg: 4 O at 1.94–2.18 Å
   Fe: 4 O at 1.90–1.96 Å, 1 Mo at 2.70 Å
   Mo: 3 O at 1.76–1.90 Å, 1 Fe at 2.70 Å
   O: 0 to 1 Fe at 1.90–1.96 Å, 0 to 1 Mg at 1.94–2.18 Å, 2 to 3 Ba at 2.65–3.59 Å, 0 to 1 Mo at 1.76–1.90 Å

B) P1, 150.1 Å³ per formula unit, relative energy 0 meV/atom; a = 5.640 Å, b = 5.744 Å, c = 5.799 Å, α = 110.6 °, β = 118.7 °, γ = 91.1 °
   Ba: 10 O at 2.57–3.59 Å
   Mg: 5 O at 1.95–2.09 Å
   Fe: 5 O at 2.02–2.22 Å
   Mo: 6 O at 1.98–2.10 Å
   O: 0 to 1 Fe at 2.02–2.22 Å, 0 to 1 Mg at 1.95–2.09 Å, 1 Mo at 1.98–2.10 Å, 3 to 4 Ba at 2.57–3.59 Å

C) P-1, 158.8 Å³ per formula unit, relative energy 36 meV/atom; a = 5.292 Å, b = 5.592 Å, c = 6.264 Å, α = 116.1 °, β = 105.5 °, γ = 90.4 °
   Ba: 10 O at 2.67–3.48 Å
   Mg: 6 O at 1.99–2.29 Å
   Fe: 4 O at 2.00–2.03 Å
   Mo: 6 O at 1.96–2.12 Å
   O: 1 Mg at 1.99–2.29 Å, 0 to 1 Fe at 2.00–2.03 Å, 1 Mo at 1.96–2.12 Å, 3 to 4 Ba at 2.67–3.48 Å

* * *

Ba2XMoO6 (Fm-3m), X = Eu, Tb, Dy, Ho and Tm (±3 kJ/mol per atom)

| compound | a (Å) | X–O distance (Å) | energy of formation (kJ/mol) |
| --- | --- | --- | --- |
| Ba2EuMoO6 | 8.432 | 2.26 | -2837 |
| Ba2TbMoO6 | 8.391 | 2.23 | -2957 |
| Ba2DyMoO6 | 8.370 | 2.22 | -2975 |
| Ba2HoMoO6 | 8.355 | 2.21 | -2984 |
| Ba2TmMoO6 | 8.319 | 2.19 | -2999 |

* * *

Ba3MoN4 polymorphs (±1.2 kcal/mol)

a) Pbca, 168.0 Å³ per formula unit, relative energy 0.0 kcal/mol
   Ba: 6 to 7 N at 2.67–3.63 Å
   Mo: 4 N at 1.86–1.88 Å
   N: 1 Mo at 1.86–1.88 Å, 4 to 6 Ba at 2.67–3.63 Å

b) P31c, 168.0 Å³ per formula unit, relative energy 1.2 kcal/mol
   Ba: 6 to 8 N at 2.59–3.69 Å
   Mo: 4 N at 1.86–1.90 Å
   N: 1 Mo at 1.86–1.90 Å, 4 to 6 Ba at 2.59–3.69 Å